Mixtures of solids and their lowest-energy products at 0 K (calculated, from a machine-learned potential)

TiF4 + SbF3: no products of lower energy found
Ac2O3 + ZrO2: no products of lower energy found
TaCl5 + ScCl3: no products of lower energy found